Crystal structures (computed, ±3 kJ/mol per atom)

Sr2Bi2O5
Space group Pnma (No. 62), 36 atoms in the conventional cell
Cell: a = 14.230 Å, b = 6.150 Å, c = 7.625 Å
Sr ×4 at 0.9333 0.2500 0.8733; neighbours 7 O at 2.55–2.71 Å
Sr ×4 at 0.5545 0.7500 0.8768; neighbours 6 O at 2.50–2.56 Å
Bi ×4 at 0.3154 0.7500 0.3840; neighbours 3 O at 2.03–2.12 Å
Bi ×4 at 0.8084 0.7500 0.6317; neighbours 3 O at 2.03–2.11 Å
O ×8 at 0.9071 0.5112 0.6182; neighbours 1 Bi at 2.03 Å, 3 Sr at 2.50–2.56 Å
O ×8 at 0.4134 0.5104 0.3675; neighbours 1 Bi at 2.03 Å, 3 Sr at 2.50–2.63 Å
O ×4 at 0.7428 0.2500 0.8720; neighbours 2 Bi at 2.11 Å, 1 Sr at 2.71 Å
Volume 166.8 Å³ per formula unit, formation energy -1854 kJ/mol

BaNdFe2O5
Space group P4/mmm (No. 123), 9 atoms in the conventional cell
Cell: a = 3.950 Å, c = 7.516 Å
Ba ×1 at 0.0000 0.0000 0.0000; neighbours 12 O at 2.79–3.01 Å
Nd ×1 at 0.0000 0.0000 0.5000; neighbours 8 O at 2.47 Å
Fe ×2 at 0.5000 0.5000 0.7390; neighbours 5 O at 1.96–2.00 Å
O ×4 at 0.0000 0.5000 0.3030; neighbours 2 Fe at 2.00 Å, 2 Nd at 2.47 Å, 2 Ba at 3.01 Å
O ×1 at 0.5000 0.5000 0.0000; neighbours 2 Fe at 1.96 Å, 4 Ba at 2.79 Å
Volume 117.2 Å³ per formula unit, formation energy -2252 kJ/mol

NiAs2O4
Space group P4_2/mbc (No. 135), 28 atoms in the conventional cell
Cell: a = 8.196 Å, c = 5.589 Å
Ni ×4 at 0.5000 0.0000 0.2500; neighbours 6 O at 2.01–2.11 Å
As ×8 at 0.1708 0.1844 0.0000; neighbours 3 O at 1.73–1.85 Å
O ×8 at 0.3184 0.1816 0.2500; neighbours 2 As at 1.85 Å, 1 Ni at 2.11 Å
O ×8 at 0.6394 0.1072 0.0000; neighbours 1 As at 1.73 Å, 2 Ni at 2.01 Å
Volume 93.9 Å³ per formula unit, formation energy -934 kJ/mol